Relaxed crystal structures (computed, ±3 kJ/mol per atom)

### Sr3CoTaO7
Space group Aea2 (No. 41), 48 atoms in the conventional cell
Cell: a = 5.449 Å, b = 5.448 Å, c = 21.500 Å
Sr ×4 at 0.5000 0.0000 0.5157; neighbours 10 O at 2.57–2.87 Å
Sr ×4 at 0.0000 0.0000 0.8054; neighbours 9 O at 2.32–3.14 Å
Sr ×4 at 0.5000 0.0000 0.6801; neighbours 9 O at 2.65–2.76 Å
Ta ×4 at 0.5000 0.0000 0.9041; neighbours 6 O at 1.89–2.05 Å
Co ×4 at 0.0000 0.0000 0.6030; neighbours 6 O at 1.85–2.38 Å
O ×4 at 0.0000 0.0000 0.6973; neighbours 1 Co at 2.03 Å, 5 Sr at 2.32–2.75 Å
O ×4 at 0.5000 0.0000 0.8087; neighbours 1 Ta at 2.05 Å, 5 Sr at 2.72–2.76 Å
O ×4 at 0.5000 0.0000 0.9922; neighbours 1 Ta at 1.89 Å, 1 Co at 2.38 Å, 4 Sr at 2.77 Å
O ×8 at 0.2617 0.2599 0.5952; neighbours 2 Co at 1.85–2.02 Å, 4 Sr at 2.57–2.66 Å
O ×8 at 0.1923 0.8077 0.9013; neighbours 2 Ta at 1.98 Å, 3 Sr at 2.54–3.14 Å
Volume 159.5 Å³ per formula unit, formation energy -3316 kJ/mol

---

### Sr3Co2TeO9
Space group C2/m (No. 12), 60 atoms in the conventional cell
Cell: a = 17.416 Å, b = 7.949 Å, c = 5.491 Å, β = 108.09 °
Sr ×4 at 0.0000 0.2398 0.5000; neighbours 12 O at 2.61–3.13 Å
Sr ×8 at 0.6617 0.2560 0.1551; neighbours 12 O at 2.53–3.12 Å
Co ×2 at 0.5000 0.0000 0.0000; neighbours 6 O at 1.86–2.10 Å
Co ×4 at 0.6621 0.5000 0.6598; neighbours 6 O at 1.79–2.12 Å
Co ×2 at 0.0000 0.0000 0.0000; neighbours 6 O at 1.84–2.12 Å
Te ×4 at 0.6682 0.0000 0.6619; neighbours 6 O at 1.89–1.92 Å
O ×4 at 0.0000 0.2666 0.0000; neighbours 2 Co at 1.86–2.12 Å, 4 Sr at 2.68–2.75 Å
O ×8 at 0.6691 0.2401 0.6607; neighbours 1 Te at 1.91 Å, 1 Co at 2.07 Å, 4 Sr at 2.74–2.80 Å
O ×4 at 0.5729 0.0000 0.7596; neighbours 1 Te at 1.90 Å, 1 Co at 2.10 Å, 4 Sr at 2.61–3.03 Å
O ×4 at 0.7364 0.5000 0.4419; neighbours 1 Te at 1.92 Å, 1 Co at 2.02 Å, 4 Sr at 2.58–3.12 Å
O ×4 at 0.9062 0.0000 0.1559; neighbours 2 Co at 1.79–2.07 Å, 4 Sr at 2.61–2.82 Å
O ×4 at 0.8954 0.5000 0.6875; neighbours 1 Te at 1.89 Å, 1 Co at 2.08 Å, 4 Sr at 2.53–3.13 Å
O ×4 at 0.5733 0.5000 0.3241; neighbours 2 Co at 1.84–2.00 Å, 4 Sr at 2.64–2.81 Å
O ×4 at 0.7337 0.0000 0.0122; neighbours 1 Te at 1.91 Å, 1 Co at 2.12 Å, 4 Sr at 2.63–2.99 Å
Volume 180.7 Å³ per formula unit, formation energy -3106 kJ/mol